Relaxed crystal structures (calculated, machine-learned potential, ±0.7 kcal/mol per atom)

Li5FeSi2O8
Space group P2_1/c (No. 14), 128 atoms in the conventional cell
Cell: a = 13.884 Å, b = 9.657 Å, c = 9.788 Å, β = 90.66 °
Li ×4 at 0.5088 0.7089 0.5256; neighbours 4 O at 1.93–2.27 Å
Li ×4 at 0.9968 0.7087 0.5313; neighbours 4 O at 1.98–2.17 Å
Li ×4 at 0.1219 0.5258 0.5199; neighbours 4 O at 1.86–1.95 Å
Li ×4 at 0.3756 0.5338 0.4884; neighbours 4 O at 1.87–1.99 Å
Li ×4 at 0.7182 0.0283 0.8107; neighbours 3 O at 1.96–1.99 Å
Li ×4 at 0.7926 0.4452 0.6769; neighbours 4 O at 1.92–2.47 Å
Li ×4 at 0.6259 0.2430 0.7031; neighbours 4 O at 1.90–2.05 Å
Li ×4 at 0.8770 0.2248 0.7070; neighbours 4 O at 1.88–2.00 Å
Li ×4 at 0.6384 0.7387 0.7217; neighbours 4 O at 1.91–2.11 Å
Li ×4 at 0.8595 0.7444 0.7239; neighbours 4 O at 1.94–2.13 Å
Fe ×4 at 0.1299 0.0353 0.5001; neighbours 4 O at 1.84–1.89 Å
Fe ×4 at 0.3736 0.0309 0.5097; neighbours 4 O at 1.85–1.90 Å
Si ×4 at 0.2483 0.7707 0.5492; neighbours 4 O at 1.61–1.66 Å
Si ×4 at 0.2517 0.2975 0.5267; neighbours 4 O at 1.61–1.71 Å
Si ×4 at 0.0081 0.9879 0.7572; neighbours 4 O at 1.60–1.66 Å
Si ×4 at 0.5041 0.9871 0.7568; neighbours 4 O at 1.60–1.67 Å
O ×4 at 0.2523 0.1215 0.5046; neighbours 1 Si at 1.71 Å, 2 Fe at 1.89 Å
O ×4 at 0.6560 0.1540 0.5185; neighbours 1 Si at 1.66 Å, 1 Fe at 1.85 Å, 1 Li at 2.05 Å
O ×4 at 0.8452 0.1505 0.5238; neighbours 1 Si at 1.66 Å, 1 Fe at 1.84 Å, 1 Li at 1.98 Å
O ×4 at 0.8484 0.6567 0.5459; neighbours 1 Si at 1.62 Å, 3 Li at 1.92–2.13 Å
O ×4 at 0.6506 0.6549 0.5458; neighbours 1 Si at 1.61 Å, 3 Li at 1.89–2.04 Å
O ×4 at 0.7525 0.3906 0.4918; neighbours 1 Si at 1.61 Å, 4 Li at 1.93–1.99 Å
O ×4 at 0.5520 0.8947 0.6310; neighbours 1 Si at 1.67 Å, 1 Fe at 1.87 Å, 2 Li at 2.11–2.15 Å
O ×4 at 0.9519 0.8956 0.6369; neighbours 1 Si at 1.66 Å, 1 Fe at 1.87 Å, 2 Li at 2.13–2.17 Å
O ×4 at 0.5417 0.3823 0.6357; neighbours 1 Si at 1.60 Å, 3 Li at 1.87–1.93 Å
O ×4 at 0.9417 0.3846 0.6354; neighbours 1 Si at 1.60 Å, 4 Li at 1.92–2.19 Å
O ×4 at 0.2465 0.7915 0.7124; neighbours 1 Si at 1.61 Å, 3 Li at 1.92–2.00 Å
O ×4 at 0.0626 0.5977 0.6738; neighbours 1 Si at 1.60 Å, 3 Li at 1.86–1.98 Å
O ×4 at 0.4169 0.5898 0.6763; neighbours 1 Si at 1.61 Å, 4 Li at 1.97–2.27 Å
O ×4 at 0.2524 0.3302 0.6886; neighbours 1 Si at 1.62 Å, 3 Li at 1.95 Å
O ×4 at 0.0933 0.0754 0.6772; neighbours 1 Si at 1.66 Å, 1 Fe at 1.85 Å, 2 Li at 2.00–2.47 Å
O ×4 at 0.4214 0.0831 0.6787; neighbours 1 Si at 1.66 Å, 1 Fe at 1.85 Å, 1 Li at 1.98 Å
Volume 164.0 Å³ per formula unit, formation energy -951 kcal/mol

Li2FeSi4O10
Space group P-1 (No. 2), 34 atoms in the conventional cell
Cell: a = 6.766 Å, b = 7.526 Å, c = 9.425 Å, α = 69.20 °, β = 78.32 °, γ = 63.60 °
Li ×2 at 0.4159 0.3030 0.5843; neighbours 3 O at 1.97–2.18 Å
Li ×2 at 0.8464 0.7956 0.9710; neighbours 4 O at 1.98–2.20 Å
Fe ×2 at 0.0776 0.7000 0.4275; neighbours 5 O at 1.96–2.28 Å
Si ×2 at 0.5950 0.2684 0.8540; neighbours 4 O at 1.57–1.66 Å
Si ×2 at 0.7263 0.0617 0.1794; neighbours 4 O at 1.57–1.66 Å
Si ×2 at 0.1713 0.5983 0.7783; neighbours 4 O at 1.58–1.65 Å
Si ×2 at 0.2770 0.3631 0.2626; neighbours 4 O at 1.59–1.64 Å
O ×2 at 0.6722 0.2019 0.7047; neighbours 1 Si at 1.57 Å, 1 Li at 1.97 Å, 1 Fe at 2.14 Å
O ×2 at 0.8378 0.2241 0.1560; neighbours 2 Si at 1.63 Å, 1 Li at 2.20 Å
O ×2 at 0.3225 0.3636 0.8855; neighbours 2 Si at 1.65 Å, 1 Li at 2.00 Å
O ×2 at 0.6966 0.0718 0.0061; neighbours 2 Si at 1.64 Å, 1 Li at 1.98 Å
O ×2 at 0.2506 0.6162 0.6065; neighbours 1 Si at 1.58 Å, 1 Fe at 2.00 Å, 1 Li at 2.18 Å
O ×2 at 0.3455 0.5461 0.1469; neighbours 2 Si at 1.61 Å
O ×2 at 0.4845 0.1443 0.2636; neighbours 2 Si at 1.62 Å
O ×2 at 0.2002 0.3853 0.4286; neighbours 1 Si at 1.59 Å, 1 Li at 2.02 Å, 2 Fe at 2.13–2.28 Å
O ×2 at 0.9163 0.6267 0.8237; neighbours 2 Si at 1.63 Å, 1 Li at 2.05 Å
O ×2 at 0.1302 0.1707 0.7340; neighbours 1 Si at 1.57 Å, 1 Fe at 1.96 Å
Volume 200.6 Å³ per formula unit, formation energy -1106 kcal/mol